Relaxed crystal structures (calculated, ±0.03 eV per atom)

### Li9Co5Mn2O16
Space group P2/m (No. 10), 32 atoms in the conventional cell
Cell: a = 9.847 Å, b = 2.807 Å, c = 10.003 Å, β = 109.34 °
Li ×2; neighbours 6 O at 1.92–2.36 Å
Li ×2; neighbours 6 O at 1.92–2.23 Å
Li ×2; neighbours 6 O at 1.94–2.21 Å
Li ×2; neighbours 6 O at 2.00–2.34 Å
Li ×1; neighbours 6 O at 2.03–2.05 Å
Mn ×1; neighbours 6 O at 1.90 Å, 2 Mn at 2.81 Å
Mn ×1; neighbours 6 O at 1.93–2.14 Å, 2 Mn at 2.81 Å
Co ×2; neighbours 6 O at 1.90–1.93 Å
Co ×2; neighbours 6 O at 1.82–1.97 Å
Co ×1; neighbours 6 O at 1.91 Å
O ×2; neighbours 2 Mn at 1.91 Å, 1 Co at 1.92 Å, 3 Li at 2.21–2.36 Å
O ×2; neighbours 1 Co at 1.82 Å, 5 Li at 1.92–2.05 Å
O ×2; neighbours 1 Mn at 1.90 Å, 2 Co at 1.93 Å, 3 Li at 2.23–2.30 Å
O ×2; neighbours 2 Co at 1.90 Å, 4 Li at 1.94–2.03 Å
O ×2; neighbours 2 Mn at 1.93 Å, 1 Co at 1.93 Å, 3 Li at 2.16–2.34 Å
O ×2; neighbours 3 Co at 1.91–1.97 Å, 3 Li at 2.00–2.02 Å
O ×2; neighbours 2 Co at 1.90 Å, 3 Li at 2.02–2.12 Å, 1 Mn at 2.14 Å
O ×2; neighbours 3 Co at 1.92–1.94 Å, 3 Li at 2.05–2.07 Å
Volume 260.9 Å³ per formula unit, formation energy -58.80 eV per formula unit

### Li7Co3Mn2O12
Space group Cm (No. 8), 48 atoms in the conventional cell
Cell: a = 14.950 Å, b = 2.811 Å, c = 11.448 Å, β = 124.31 °
Li ×2; neighbours 6 O at 1.96–2.47 Å
Li ×2; neighbours 6 O at 1.90–2.22 Å
Li ×2; neighbours 6 O at 1.91–2.20 Å
Li ×2; neighbours 6 O at 1.94–2.27 Å
Li ×2; neighbours 6 O at 1.88–2.48 Å
Li ×2; neighbours 5 O at 1.91–2.21 Å
Li ×2; neighbours 6 O at 2.02–2.08 Å
Mn ×2; neighbours 6 O at 1.92–2.25 Å, 2 Mn at 2.81 Å
Mn ×2; neighbours 6 O at 1.87–1.94 Å, 2 Mn at 2.81 Å
Co ×2; neighbours 6 O at 1.90–1.93 Å
Co ×2; neighbours 6 O at 1.81–1.96 Å
Co ×2; neighbours 6 O at 1.85–1.98 Å
O ×2; neighbours 2 Mn at 1.92 Å, 1 Co at 1.93 Å, 3 Li at 2.26–2.48 Å
O ×2; neighbours 1 Co at 1.81 Å, 5 Li at 1.90–2.06 Å
O ×2; neighbours 1 Mn at 1.87 Å, 2 Co at 1.92 Å, 3 Li at 2.20–2.47 Å
O ×2; neighbours 3 Co at 1.94–1.98 Å, 3 Li at 2.02–2.08 Å
O ×2; neighbours 3 Mn at 1.89–2.25 Å, 3 Li at 2.08–2.22 Å
O ×2; neighbours 2 Co at 1.90 Å, 4 Li at 1.94–2.08 Å
O ×2; neighbours 2 Co at 1.90 Å, 4 Li at 1.91–2.07 Å
O ×2; neighbours 2 Mn at 1.91 Å, 1 Co at 1.93 Å, 3 Li at 2.22–2.27 Å
O ×2; neighbours 3 Co at 1.93–1.96 Å, 3 Li at 1.97–2.04 Å
O ×2; neighbours 3 Mn at 1.94 Å, 2 Li at 2.18 Å
O ×2; neighbours 1 Co at 1.85 Å, 5 Li at 1.88–2.02 Å
O ×2; neighbours 2 Co at 1.90 Å, 3 Li at 2.07–2.21 Å, 1 Mn at 2.10 Å
Volume 198.7 Å³ per formula unit, formation energy -44.78 eV per formula unit

### Li3CoMnO5
Space group C2/m (No. 12), 40 atoms in the conventional cell
Cell: a = 4.998 Å, b = 2.801 Å, c = 24.206 Å, β = 92.75 °
Li ×4; neighbours 6 O at 1.98–2.27 Å
Li ×4; neighbours 6 O at 2.07–2.15 Å
Li ×2; neighbours 6 O at 2.07–2.13 Å
Li ×2; neighbours 6 O at 2.10 Å
Mn ×4; neighbours 6 O at 1.90–2.15 Å, 2 Mn at 2.80 Å
Co ×4; neighbours 6 O at 1.92–1.94 Å
O ×4; neighbours 3 Mn at 1.90–2.09 Å, 3 Li at 2.26 Å
O ×4; neighbours 6 Li at 1.98–2.12 Å
O ×4; neighbours 3 Mn at 1.93–2.15 Å, 3 Li at 2.09 Å
O ×4; neighbours 3 Co at 1.92–1.94 Å, 3 Li at 2.07–2.13 Å
O ×4; neighbours 3 Co at 1.92–1.94 Å, 3 Li at 2.07–2.15 Å
Volume 84.6 Å³ per formula unit, formation energy -17.97 eV per formula unit

### Li7CoMn4O12
Space group P-1 (No. 2), 24 atoms in the conventional cell
Cell: a = 4.906 Å, b = 4.915 Å, c = 9.642 Å, α = 86.15 °, β = 79.13 °, γ = 61.55 °
Li ×1; neighbours 6 O at 2.04–2.10 Å
Li ×2; neighbours 6 O at 2.01–2.40 Å
Li ×2; neighbours 6 O at 1.99–2.21 Å
Li ×2; neighbours 6 O at 2.04–2.14 Å
Mn ×2; neighbours 6 O at 1.90–1.92 Å
Mn ×2; neighbours 6 O at 1.91–2.16 Å
Co ×1; neighbours 6 O at 1.91–1.94 Å
O ×2; neighbours 2 Mn at 1.91 Å, 4 Li at 1.99–2.09 Å
O ×2; neighbours 2 Mn at 1.93 Å, 1 Co at 1.94 Å, 3 Li at 2.12–2.40 Å
O ×2; neighbours 2 Mn at 1.90–1.92 Å, 4 Li at 2.01–2.21 Å
O ×2; neighbours 2 Mn at 1.90 Å, 4 Li at 2.04–2.12 Å
O ×2; neighbours 2 Mn at 1.91–2.15 Å, 1 Co at 1.91 Å, 3 Li at 2.06–2.14 Å
O ×2; neighbours 1 Co at 1.92 Å, 2 Mn at 1.93–2.16 Å, 3 Li at 2.04–2.07 Å
Volume 200.7 Å³ per formula unit, formation energy -50.80 eV per formula unit

---

Relaxed crystal structures (±3 kJ/mol per atom)

### Li6CoMn3O10
Space group C2 (No. 5), 40 atoms in the conventional cell
Cell: a = 4.906 Å, b = 14.496 Å, c = 5.004 Å, β = 109.00 °
Li ×2 at 0.5000 0.6030 0.0000; neighbours 6 O at 2.03–2.13 Å
Li ×2 at 0.0000 0.7084 0.0000; neighbours 6 O at 1.96–2.17 Å
Li ×2 at 0.5000 0.8005 0.0000; neighbours 6 O at 1.97–2.25 Å
Li ×2 at 0.0000 0.8943 0.0000; neighbours 6 O at 2.01–2.28 Å
Li ×2 at 0.5000 0.9993 0.0000; neighbours 6 O at 1.99–2.16 Å
Li ×2 at 0.0000 0.8041 0.5000; neighbours 6 O at 2.07 Å
Mn ×2 at 0.0000 0.9993 0.5000; neighbours 6 O at 1.83–2.02 Å
Mn ×2 at 0.5000 0.7066 0.5000; neighbours 6 O at 1.83–2.01 Å
Mn ×2 at 0.0000 0.6055 0.5000; neighbours 6 O at 1.88–1.93 Å
Co ×2 at 0.5000 0.8987 0.5000; neighbours 6 O at 2.04–2.12 Å
O ×4 at 0.7510 0.5109 0.2791; neighbours 2 Mn at 1.91–1.93 Å, 3 Li at 2.03–2.28 Å, 1 Co at 2.12 Å
O ×4 at 0.2542 0.6034 0.2817; neighbours 3 Mn at 1.91–2.02 Å, 3 Li at 2.13–2.17 Å
O ×4 at 0.7509 0.6955 0.2793; neighbours 2 Mn at 1.88–1.91 Å, 4 Li at 2.04–2.16 Å
O ×4 at 0.2741 0.7926 0.2606; neighbours 1 Mn at 1.83 Å, 4 Li at 1.96–2.13 Å, 1 Co at 2.04 Å
O ×4 at 0.7715 0.9131 0.2650; neighbours 1 Mn at 1.83 Å, 4 Li at 1.99–2.25 Å, 1 Co at 2.05 Å
Volume 168.3 Å³ per formula unit, formation energy -4022 kJ/mol

---

### Li7Co3Mn2O12
Space group Cm (No. 8), 48 atoms in the conventional cell
Cell: a = 15.139 Å, b = 2.848 Å, c = 10.182 Å, β = 110.21 °
Li ×2 at 0.9942 0.5000 0.2731; neighbours 6 O at 1.96–2.36 Å
Li ×2 at 0.5069 0.0000 0.7316; neighbours 6 O at 1.96–2.34 Å
Li ×2 at 0.6647 0.5000 0.4137; neighbours 6 O at 1.98–2.34 Å
Li ×2 at 0.6750 0.5000 0.8983; neighbours 6 O at 1.89–2.38 Å
Li ×2 at 0.8321 0.0000 0.0892; neighbours 6 O at 1.94–2.20 Å
Li ×2 at 0.8367 0.0000 0.6024; neighbours 5 O at 2.03–2.06 Å
Li ×2 at 0.5022 0.5000 0.5043; neighbours 6 O at 2.07–2.18 Å
Mn ×2 at 0.9964 0.0000 0.9961; neighbours 6 O at 1.85–1.95 Å
Mn ×2 at 0.6663 0.0000 0.1612; neighbours 6 O at 1.81–2.00 Å
Co ×2 at 0.6559 0.0000 0.6435; neighbours 6 O at 1.78–2.40 Å
Co ×2 at 0.8471 0.5000 0.3591; neighbours 6 O at 1.75–2.50 Å
Co ×2 at 0.8342 0.5000 0.8395; neighbours 6 O at 1.87–1.98 Å
O ×2 at 0.9245 0.5000 0.0339; neighbours 2 Mn at 1.91 Å, 1 Co at 1.98 Å, 3 Li at 2.20–2.30 Å
O ×2 at 0.9094 0.5000 0.5394; neighbours 1 Co at 1.75 Å, 5 Li at 2.00–2.12 Å
O ×2 at 0.5861 0.5000 0.1876; neighbours 3 Mn at 1.95 Å, 3 Li at 2.20–2.36 Å
O ×2 at 0.5898 0.5000 0.7114; neighbours 4 Li at 1.89–2.07 Å, 2 Co at 2.00 Å
O ×2 at 0.7648 0.0000 0.8792; neighbours 3 Co at 1.89–2.40 Å, 3 Li at 2.02 Å
O ×2 at 0.7420 0.0000 0.3430; neighbours 1 Mn at 1.81 Å, 2 Co at 2.10 Å, 2 Li at 2.12 Å
O ×2 at 0.5900 0.0000 0.4609; neighbours 1 Co at 1.78 Å, 5 Li at 1.96–2.10 Å
O ×2 at 0.5723 0.0000 0.9671; neighbours 3 Mn at 1.92–2.00 Å, 3 Li at 2.26–2.38 Å
O ×2 at 0.7562 0.5000 0.6514; neighbours 3 Co at 1.87–2.06 Å, 3 Li at 2.04–2.34 Å
O ×2 at 0.7316 0.5000 0.1144; neighbours 2 Mn at 1.89 Å, 3 Li at 2.07–2.16 Å, 1 Co at 2.50 Å
O ×2 at 0.9076 0.0000 0.2869; neighbours 4 Li at 1.94–2.18 Å, 2 Co at 1.97 Å
O ×2 at 0.9145 0.0000 0.8127; neighbours 1 Mn at 1.85 Å, 2 Co at 1.95 Å, 3 Li at 2.06–2.34 Å
Volume 206.0 Å³ per formula unit, formation energy -4292 kJ/mol

---

### Li9Co5Mn2O16
Space group P1 (No. 1), 32 atoms in the conventional cell
Cell: a = 2.810 Å, b = 4.877 Å, c = 18.874 Å, α = 92.90 °, β = 94.21 °, γ = 90.01 °
Li ×1 at 0.0483 0.6562 0.1049; neighbours 6 O at 1.85–2.46 Å
Li ×1 at 0.6933 0.5579 0.3820; neighbours 6 O at 2.03–2.14 Å
Li ×1 at 0.3144 0.4422 0.6285; neighbours 6 O at 2.03–2.13 Å
Li ×1 at 0.9382 0.3376 0.8809; neighbours 6 O at 1.96–2.26 Å
Li ×1 at 0.5527 0.1840 0.1126; neighbours 6 O at 1.87–2.33 Å
Li ×1 at 0.1937 0.0634 0.3828; neighbours 6 O at 2.01–2.15 Å
Li ×1 at 0.8144 0.9421 0.6286; neighbours 6 O at 2.03–2.13 Å
Li ×1 at 0.4358 0.8220 0.8757; neighbours 6 O at 1.95–2.15 Å
Li ×1 at 0.4963 0.4921 0.9984; neighbours 6 O at 1.95–2.06 Å
Mn ×1 at 0.9959 0.9992 0.9974; neighbours 6 O at 1.85–1.94 Å, 2 Mn at 2.81 Å
Mn ×1 at 0.6293 0.8683 0.2519; neighbours 6 O at 1.89–1.94 Å, 2 Mn at 2.81 Å
Co ×1 at 0.2523 0.7506 0.5019; neighbours 6 O at 1.91–1.93 Å
Co ×1 at 0.8735 0.6321 0.7487; neighbours 6 O at 1.90–1.93 Å
Co ×1 at 0.1299 0.3695 0.2529; neighbours 6 O at 1.91–1.93 Å
Co ×1 at 0.7523 0.2506 0.5020; neighbours 6 O at 1.91–1.93 Å
Co ×1 at 0.3735 0.1324 0.7485; neighbours 6 O at 1.90–1.93 Å
O ×1 at 0.5243 0.8498 0.0550; neighbours 4 Li at 1.91–2.00 Å, 2 Mn at 1.94 Å
O ×1 at 0.1575 0.7134 0.3088; neighbours 1 Co at 1.93 Å, 2 Mn at 1.94 Å, 3 Li at 2.13 Å
O ×1 at 0.7785 0.5943 0.5551; neighbours 3 Co at 1.91 Å, 3 Li at 2.13 Å
O ×1 at 0.3996 0.4750 0.8017; neighbours 3 Co at 1.90 Å, 3 Li at 2.14–2.18 Å
O ×1 at 0.0260 0.3130 0.0582; neighbours 5 Li at 1.85–2.03 Å, 1 Mn at 1.86 Å
O ×1 at 0.6570 0.2114 0.3078; neighbours 2 Co at 1.93 Å, 1 Mn at 1.93 Å, 3 Li at 2.14 Å
O ×1 at 0.2785 0.0940 0.5551; neighbours 3 Co at 1.91 Å, 3 Li at 2.13 Å
O ×1 at 0.8993 0.9764 0.8010; neighbours 3 Co at 1.90 Å, 3 Li at 2.15–2.26 Å
O ×1 at 0.6038 0.5268 0.1998; neighbours 1 Mn at 1.89 Å, 2 Co at 1.91 Å, 3 Li at 2.28–2.40 Å
O ×1 at 0.2253 0.4066 0.4470; neighbours 3 Co at 1.93 Å, 3 Li at 2.01 Å
O ×1 at 0.8464 0.2886 0.6935; neighbours 3 Co at 1.93 Å, 3 Li at 2.03 Å
O ×1 at 0.4684 0.1452 0.9416; neighbours 2 Mn at 1.91 Å, 4 Li at 1.95–2.07 Å
O ×1 at 0.1034 0.0261 0.1991; neighbours 2 Mn at 1.91 Å, 1 Co at 1.91 Å, 3 Li at 2.30–2.46 Å
O ×1 at 0.7252 0.9067 0.4469; neighbours 3 Co at 1.92 Å, 3 Li at 2.03–2.04 Å
O ×1 at 0.3464 0.7879 0.6936; neighbours 3 Co at 1.93 Å, 3 Li at 2.03 Å
O ×1 at 0.9666 0.6845 0.9383; neighbours 1 Mn at 1.85 Å, 5 Li at 1.96–2.06 Å
Volume 257.6 Å³ per formula unit, formation energy -5779 kJ/mol

---

### Li7CoMn4O12
Space group P1 (No. 1), 24 atoms in the conventional cell
Cell: a = 2.876 Å, b = 4.985 Å, c = 14.086 Å, α = 88.28 °, β = 87.86 °, γ = 88.98 °
Li ×1 at 0.9885 0.3357 0.1678; neighbours 6 O at 2.06–2.32 Å
Li ×1 at 0.5104 0.1662 0.3339; neighbours 6 O at 2.06–2.32 Å
Li ×1 at 0.0373 0.0006 0.5018; neighbours 6 O at 2.03–2.17 Å
Li ×1 at 0.5195 0.8426 0.6717; neighbours 6 O at 1.96–2.26 Å
Li ×1 at 0.9878 0.6656 0.8310; neighbours 6 O at 2.12–2.19 Å
Li ×1 at 0.4630 0.4896 0.9940; neighbours 6 O at 1.97–2.16 Å
Li ×1 at 0.4871 0.1656 0.8312; neighbours 6 O at 2.02–2.08 Å
Mn ×1 at 0.9627 0.0036 0.9917; neighbours 6 O at 1.77–2.03 Å
Mn ×1 at 0.0102 0.3271 0.6709; neighbours 6 O at 1.78–2.00 Å
Mn ×1 at 0.4757 0.8255 0.1650; neighbours 6 O at 1.87–2.21 Å, 1 Mn at 2.81 Å
Mn ×1 at 0.0238 0.6702 0.3377; neighbours 6 O at 1.89–2.21 Å, 1 Mn at 2.81 Å
Co ×1 at 0.5367 0.5071 0.5032; neighbours 6 O at 1.91–1.96 Å
O ×1 at 0.4500 0.1320 0.0759; neighbours 3 Mn at 1.95–1.99 Å, 3 Li at 2.09–2.32 Å
O ×1 at 0.0264 0.9835 0.2519; neighbours 3 Mn at 1.92–2.21 Å, 3 Li at 2.06–2.09 Å
O ×1 at 0.5680 0.8230 0.4212; neighbours 2 Mn at 1.89–2.16 Å, 1 Co at 1.93 Å, 3 Li at 2.03–2.08 Å
O ×1 at 0.0190 0.6392 0.5783; neighbours 2 Co at 1.91 Å, 1 Mn at 2.00 Å, 3 Li at 2.07–2.26 Å
O ×1 at 0.4944 0.4852 0.7389; neighbours 2 Mn at 1.91 Å, 4 Li at 1.99–2.18 Å
O ×1 at 0.9728 0.3059 0.9227; neighbours 1 Mn at 1.77 Å, 5 Li at 1.97–2.18 Å
O ×1 at 0.4721 0.5124 0.2507; neighbours 3 Mn at 1.92–2.21 Å, 3 Li at 2.06–2.07 Å
O ×1 at 0.0513 0.3661 0.4258; neighbours 1 Mn at 1.93 Å, 2 Co at 1.94–1.96 Å, 3 Li at 2.08–2.32 Å
O ×1 at 0.5275 0.2017 0.5881; neighbours 1 Co at 1.91 Å, 2 Mn at 1.96 Å, 3 Li at 2.11–2.17 Å
O ×1 at 0.0042 0.0234 0.7403; neighbours 1 Mn at 1.78 Å, 5 Li at 1.96–2.16 Å
O ×1 at 0.4783 0.8479 0.9238; neighbours 2 Mn at 1.90 Å, 4 Li at 2.02–2.19 Å
O ×1 at 0.9331 0.6802 0.0825; neighbours 3 Mn at 1.87–2.13 Å, 3 Li at 2.07–2.16 Å
Volume 201.7 Å³ per formula unit, formation energy -4840 kJ/mol